Relaxed crystal structures (calculated, machine-learned potential, ±3 kJ/mol per atom)

### Rb2TlSbI6
Space group Fm-3m (No. 225), 40 atoms in the conventional cell
Cell: a = 12.299 Å
Rb ×8 at 0.7500 0.7500 0.2500; neighbours 12 I at 4.35 Å
Tl ×4 at 0.0000 0.0000 0.0000; neighbours 6 I at 3.18 Å
Sb ×4 at 0.0000 0.0000 0.5000; neighbours 6 I at 2.97 Å
I ×24 at 0.7411 0.5000 0.5000; neighbours 1 Sb at 2.97 Å, 1 Tl at 3.18 Å, 4 Rb at 4.35 Å
Volume 465.1 Å³ per formula unit, formation energy -853 kJ/mol
Same arrangement of atoms: Rb2AgCeI6, Sr2TbCrO6, Cs2AgPrCl6, Eu2DyMnO6

---

### Rb3ScI6
Space group Fm-3m (No. 225), 40 atoms in the conventional cell
Cell: a = 12.397 Å
Rb ×8 at 0.2500 0.7500 0.2500; neighbours 12 I at 4.39 Å
Rb ×4 at 0.5000 0.0000 0.0000; neighbours 6 I at 3.35 Å
Sc ×4 at 0.0000 0.0000 0.0000; neighbours 6 I at 2.85 Å
I ×24 at 0.2298 0.0000 0.0000; neighbours 1 Sc at 2.85 Å, 5 Rb at 3.35–4.39 Å
Volume 476.3 Å³ per formula unit, formation energy -1479 kJ/mol
Same arrangement of atoms: K3YCl6, K3NdBr6, Cs3BiI6, K3ScBr6

---

### Rb2TlScI6
Space group Fm-3m (No. 225), 40 atoms in the conventional cell
Cell: a = 12.199 Å
Rb ×8 at 0.2500 0.7500 0.2500; neighbours 12 I at 4.32 Å
Sc ×4 at 0.5000 0.0000 0.5000; neighbours 6 I at 2.85 Å
Tl ×4 at 0.5000 0.5000 0.5000; neighbours 6 I at 3.25 Å
I ×24 at 0.2336 0.0000 0.0000; neighbours 1 Sc at 2.85 Å, 1 Tl at 3.25 Å, 4 Rb at 4.32 Å
Volume 453.9 Å³ per formula unit, formation energy -1283 kJ/mol
Same arrangement of atoms: Sr2ScOsO6, Sr2TbSeO6, Ba2GdWO6, Cs2AlInCl6

---

### RbSmI3
Space group Cmcm (No. 63), 20 atoms in the conventional cell
Cell: a = 4.716 Å, b = 15.418 Å, c = 11.991 Å
Rb ×4 at 0.5000 0.2498 0.7500; neighbours 8 I at 3.60–4.05 Å
Sm ×4 at 0.5000 0.5000 0.5000; neighbours 6 I at 3.21–3.26 Å
I ×8 at 0.0000 0.3604 0.5561; neighbours 2 Sm at 3.26 Å, 3 Rb at 3.72–4.05 Å
I ×4 at 0.0000 0.0735 0.7500; neighbours 2 Sm at 3.21 Å, 2 Rb at 3.60 Å
Volume 218.0 Å³ per formula unit, formation energy -873 kJ/mol

Relaxed crystal structure (±0.03 eV/atom)

RbSnI3
Space group Pnma (No. 62), 20 atoms in the conventional cell
Cell: a = 10.025 Å, b = 4.689 Å, c = 17.151 Å
Rb ×4 at 0.0855 0.7500 0.6698; neighbours 9 I at 3.75–3.93 Å
Sn ×4 at 0.6567 0.2500 0.5614; neighbours 6 I at 2.96–3.40 Å
I ×4 at 0.1987 0.7500 0.2880; neighbours 1 Sn at 2.96 Å, 4 Rb at 3.76–3.78 Å
I ×4 at 0.9686 0.7500 0.8775; neighbours 3 Sn at 3.19–3.40 Å, 2 Rb at 3.75–3.93 Å
I ×4 at 0.6621 0.2500 0.9959; neighbours 2 Sn at 3.17 Å, 3 Rb at 3.76–3.88 Å
Volume 201.6 Å³ per formula unit, formation energy -1.023 eV/atom